# Lowest-energy products of mixtures of solids, 0 K (computed, from a machine-learned potential)

HgI2 + CaI2: no products of lower energy found
Fe2O3 + CaO ⟶ CaFe2O4   -32 ± 11 kJ/mol
Ga2O3 + 2 P2O5 ⟶ GaP3O9 + GaPO4   -347 ± 30 kJ/mol
6 PI3 + 6 Rh ⟶ 3 I2 + 4 RhI3 + 2 RhP3   -867 ± 60 kJ/mol
La2S3 + Yb2S3 ⟶ 2 LaYbS3   -48 ± 20 kJ/mol
Lu2S3 + Tc: no products of lower energy found
3 CoO + 2 Sm ⟶ 3 Co + Sm2O3   -1120 ± 15 kJ/mol
EuCl3 + PaCl5: no products of lower energy found

* * *

Zr3N4 + YN: no products of lower energy found

2 RbBr + ZnBr2 → Rb2ZnBr4
Formation energies (kcal/mol): RbBr -93; ZnBr2 -77; Rb2ZnBr4 -271.
ΔE = 1×(-271) − 2×(-93) − 1×(-77) = -8 ± 1.2 kcal/mol

CuBr2 + GeBr4: no products of lower energy found